# Crystal structure (computed, ±0.03 eV per atom)

### K3Nb7O19
Space group P-1 (No. 2), 58 atoms in the conventional cell
Cell: a = 6.465 Å, b = 9.912 Å, c = 14.062 Å, α = 97.24 °, β = 95.83 °, γ = 106.57 °
K ×2 at 0.0155 0.8238 0.9030; neighbours 11 O at 2.66–3.29 Å
K ×2 at 0.5855 0.4128 0.7894; neighbours 11 O at 2.70–3.34 Å
K ×2 at 0.3490 0.0212 0.6344; neighbours 10 O at 2.80–3.32 Å
Nb ×2 at 0.2145 0.5149 0.9596; neighbours 6 O at 1.88–2.08 Å
Nb ×2 at 0.5585 0.0995 0.8924; neighbours 6 O at 1.84–2.19 Å
Nb ×2 at 0.9856 0.1460 0.8082; neighbours 6 O at 1.83–2.16 Å
Nb ×2 at 0.3851 0.7098 0.7423; neighbours 6 O at 1.81–2.25 Å
Nb ×2 at 0.1731 0.3166 0.5807; neighbours 6 O at 1.80–2.28 Å
Nb ×2 at 0.8418 0.7763 0.6514; neighbours 6 O at 1.84–2.23 Å
Nb ×2 at 0.3658 0.6228 0.5056; neighbours 6 O at 1.81–2.26 Å
O ×1 at 0.5000 0.5000 0.0000; neighbours 2 Nb at 1.93 Å, 2 K at 3.13 Å
O ×2 at 0.6758 0.2788 0.9666; neighbours 2 Nb at 1.85–2.06 Å, 2 K at 3.04 Å
O ×1 at 0.5000 0.0000 0.0000; neighbours 2 Nb at 1.92 Å, 2 K at 3.18 Å
O ×2 at 0.8781 0.0640 0.9099; neighbours 2 Nb at 1.83–2.19 Å, 2 K at 2.66–2.76 Å
O ×2 at 0.1281 0.3388 0.8758; neighbours 2 Nb at 1.88–1.94 Å, 1 K at 3.24 Å
O ×2 at 0.9154 0.5497 0.9335; neighbours 2 Nb at 1.89–2.06 Å, 2 K at 2.70 Å
O ×2 at 0.2917 0.1126 0.8421; neighbours 2 Nb at 1.84–2.12 Å, 3 K at 3.04–3.26 Å
O ×2 at 0.2908 0.6096 0.8387; neighbours 2 Nb at 1.83–2.08 Å, 2 K at 3.16–3.24 Å
O ×2 at 0.7077 0.1672 0.7753; neighbours 2 Nb at 1.89–2.08 Å, 2 K at 2.76–2.80 Å
O ×2 at 0.4663 0.8931 0.8035; neighbours 2 Nb at 1.81–2.15 Å, 2 K at 2.96–3.29 Å
O ×2 at 0.1119 0.2339 0.6854; neighbours 2 Nb at 1.80–2.16 Å, 2 K at 3.00–3.16 Å
O ×2 at 0.6755 0.6844 0.7469; neighbours 2 Nb at 1.96 Å, 2 K at 2.74–2.84 Å
O ×2 at 0.0929 0.7299 0.6846; neighbours 2 Nb at 1.84–2.05 Å, 2 K at 3.10–3.23 Å
O ×2 at 0.9279 0.9605 0.7177; neighbours 2 Nb at 1.84–2.02 Å, 2 K at 3.01–3.16 Å
O ×2 at 0.2867 0.5255 0.6268; neighbours 3 Nb at 1.99–2.18 Å, 1 K at 3.34 Å
O ×2 at 0.4803 0.3084 0.5951; neighbours 2 Nb at 1.90–2.00 Å, 2 K at 2.74–2.87 Å
O ×2 at 0.5039 0.7826 0.6068; neighbours 3 Nb at 1.92–2.25 Å, 1 K at 2.82 Å
O ×2 at 0.8920 0.3518 0.5374; neighbours 2 Nb at 1.81–2.00 Å
O ×2 at 0.6893 0.5848 0.5462; neighbours 4 Nb at 2.01–2.28 Å
O ×2 at 0.0955 0.1621 0.4745; neighbours 2 Nb at 1.91–1.99 Å, 2 K at 3.05–3.32 Å
Volume 423.9 Å³ per formula unit, formation energy -81.14 eV per formula unit

---

# Crystal structures (±1.5 kcal/mol per atom)

MgAl2O4
Space group P-6 (No. 174), 21 atoms in the conventional cell
Cell: a = 8.638 Å, c = 2.790 Å
Mg ×1 at 0.0000 0.0000 0.5000; neighbours 6 O at 2.08 Å
Mg ×1 at 0.6667 0.3333 0.0000; neighbours 6 O at 2.08 Å
Mg ×1 at 0.3333 0.6667 0.5000; neighbours 3 O at 2.24 Å
Al ×3 at 0.6875 0.6773 0.5000; neighbours 6 O at 1.87–1.95 Å
Al ×3 at 0.9813 0.6564 0.0000; neighbours 6 O at 1.86–1.96 Å
O ×3 at 0.8015 0.5354 0.5000; neighbours 3 Al at 1.92–1.96 Å, 2 Mg at 2.08 Å
O ×3 at 0.8657 0.7976 0.0000; neighbours 3 Al at 1.92–1.95 Å, 2 Mg at 2.08 Å
O ×3 at 0.2297 0.3710 0.5000; neighbours 3 Al at 1.86 Å, 1 Mg at 2.24 Å
O ×3 at 0.4354 0.9595 0.0000; neighbours 3 Al at 1.87 Å
Volume 60.1 Å³ per formula unit, formation energy -531 kcal/mol

TbLuRh2
Space group Fm-3m (No. 225), 16 atoms in the conventional cell
Cell: a = 6.728 Å
Tb ×4 at 0.5000 0.5000 0.0000; neighbours 8 Rh at 2.91 Å, 6 Lu at 3.36 Å, 12 Tb at 4.76 Å
Lu ×4 at 0.0000 0.5000 0.0000; neighbours 8 Rh at 2.91 Å, 6 Tb at 3.36 Å
Rh ×8 at 0.2500 0.7500 0.7500; neighbours 4 Lu at 2.91 Å, 4 Tb at 2.91 Å, 6 Rh at 3.36 Å
Volume 76.2 Å³ per formula unit, formation energy -82 kcal/mol
Same arrangement of atoms: HoZrRu2, PaRu2Sn, GdYIr2, HoPt2Cd

MgBi4O8
Space group P1 (No. 1), 13 atoms in the conventional cell
Cell: a = 3.388 Å, b = 6.792 Å, c = 9.341 Å, α = 69.98 °, β = 84.97 °, γ = 80.91 °
Mg ×1 at 0.4256 0.3305 0.8052; neighbours 6 O at 2.03–2.47 Å
Bi ×1 at 0.6318 0.7457 0.5102; neighbours 6 O at 2.14–2.87 Å
Bi ×1 at 0.0352 0.8274 0.8640; neighbours 5 O at 2.12–2.59 Å
Bi ×1 at 0.8955 0.2489 0.1143; neighbours 6 O at 2.05–2.21 Å
Bi ×1 at 0.2879 0.3238 0.4504; neighbours 6 O at 2.09–2.91 Å
O ×1 at 0.8034 0.3948 0.2764; neighbours 3 Bi at 2.05–2.29 Å
O ×1 at 0.4295 0.0644 0.2231; neighbours 3 Bi at 2.14–2.87 Å
O ×1 at 0.4957 0.0024 0.7421; neighbours 3 Bi at 2.12–2.91 Å, 1 Mg at 2.47 Å
O ×1 at 0.1284 0.6559 0.7050; neighbours 3 Bi at 2.16–2.44 Å, 1 Mg at 2.20 Å
O ×1 at 0.1908 0.6539 0.3882; neighbours 3 Bi at 2.09–2.24 Å
O ×1 at 0.9535 0.1809 0.9157; neighbours 2 Mg at 2.04–2.08 Å, 2 Bi at 2.05–2.57 Å
O ×1 at 0.7122 0.4071 0.5968; neighbours 1 Mg at 2.03 Å, 3 Bi at 2.14–2.39 Å
O ×1 at 0.3702 0.4450 0.9997; neighbours 3 Bi at 2.17–2.59 Å, 1 Mg at 2.19 Å
Volume 199.3 Å³ per formula unit, formation energy -392 kcal/mol

U3P4
Space group I-43d (No. 220), 28 atoms in the conventional cell
Cell: a = 8.208 Å
U ×12 at 0.7500 0.3750 0.5000; neighbours 8 P at 2.81–2.88 Å, 12 U at 3.84–4.59 Å
P ×16 at 0.5794 0.0794 0.4206; neighbours 6 U at 2.81–2.88 Å
Volume 138.3 Å³ per formula unit, formation energy -202 kcal/mol
Same arrangement of atoms: Th3P4, Pa3As4

AgCNO
Space group Cmcm (No. 63), 16 atoms in the conventional cell
Cell: a = 3.866 Å, b = 10.745 Å, c = 5.768 Å
Ag ×4 at 0.0000 0.5000 0.5000; neighbours 2 C at 2.18 Å, 4 O at 2.75 Å
C ×4 at 0.0000 0.3474 0.2500; neighbours 1 N at 1.17 Å, 2 Ag at 2.18 Å
N ×4 at 0.5000 0.2619 0.7500; neighbours 1 C at 1.17 Å, 1 O at 1.24 Å
O ×4 at 0.5000 0.3774 0.7500; neighbours 1 N at 1.24 Å, 4 Ag at 2.75 Å
Volume 59.9 Å³ per formula unit, formation energy 40 kcal/mol

LiIn3
Space group Pm-3m (No. 221), 4 atoms in the conventional cell
Cell: a = 4.465 Å
Li ×1 at 0.5000 0.5000 0.5000; neighbours 12 In at 3.16 Å
In ×3 at 0.5000 0.0000 0.0000; neighbours 4 Li at 3.16 Å, 8 In at 3.16 Å
Volume 89.0 Å³ per formula unit, formation energy -15 kcal/mol
Same arrangement of atoms: MnPt3, Rb3Pu, CrIr3, Pu3Sn